# Mixtures of solids and their lowest-energy products at 0 K (calculated)

AsF5 + HF: no products of lower energy found
Tb2Se3 + Rh: no products of lower energy found
3 TlF + Er ⟶ 3 Tl + ErF3   -7.56 ± 0.14 eV
SnBr4 + Au: no products of lower energy found
2 PF5 + 5 Sn ⟶ 2 P + 5 SnF2   -1.74 ± 0.3 eV
3 MgCl2 + 5 Lu ⟶ 2 LuCl3 + 3 MgLu   -0.15 ± 0.3 eV
FeCl2 + AsCl3: no products of lower energy found
NdCl3 + PmCl3: no products of lower energy found


ThBr4 + AsBr3: no products of lower energy found

SrTe + Ag2Te: no products of lower energy found

Mg3N2 + 4 Li → Li2Mg + 2 LiMgN
Formation energies (kcal/mol): Mg3N2 -105; Li 0; Li2Mg -2; LiMgN -54.
ΔE = 1×(-2) + 2×(-54) − 1×(-105) − 4×(0) = -5 ± 17 kcal/mol


2 BN + 3 Lu = LuB2 + 2 LuN   -477 ± 60 kJ/mol
YBr3 + FeBr2: no products of lower energy found